# Crystal structures (calculated, machine-learned potential, ±3 kJ/mol per atom)

### CsAgCl2
Space group P4/nmm (No. 129), 8 atoms in the conventional cell, origin choice 2
Cell: a = 4.994 Å, c = 9.723 Å
Cs ×2 at 0.7500 0.7500 0.7060; neighbours 9 Cl at 3.37–3.80 Å
Ag ×2 at 0.2500 0.2500 0.8979; neighbours 5 Cl at 2.50–2.69 Å
Cl ×2 at 0.2500 0.2500 0.6411; neighbours 1 Ag at 2.50 Å, 5 Cs at 3.37–3.59 Å
Cl ×2 at 0.7500 0.2500 0.0000; neighbours 4 Ag at 2.69 Å, 4 Cs at 3.80 Å
Volume 121.2 Å³ per formula unit, formation energy -577 kJ/mol
Same arrangement of atoms: CsLiBr2, CsLiCl2, CsAgBr2, BaCrS2

### CaMn6O5F7
Space group P1 (No. 1), 19 atoms in the conventional cell
Cell: a = 5.882 Å, b = 6.527 Å, c = 7.006 Å, α = 74.54 °, β = 77.15 °, γ = 89.07 °
Ca ×1 at 0.6522 0.1588 0.3291; neighbours 3 F at 2.22–2.40 Å, 3 O at 2.25–2.41 Å
Mn ×1 at 0.2355 0.4128 0.1601; neighbours 2 O at 2.03 Å, 3 F at 2.07–2.27 Å
Mn ×1 at 0.6473 0.6484 0.3251; neighbours 3 O at 2.07–2.25 Å, 3 F at 2.17–2.35 Å
Mn ×1 at 0.2525 0.3700 0.6845; neighbours 2 O at 1.99–2.02 Å, 3 F at 2.05–2.30 Å
Mn ×1 at 0.6765 0.6953 0.8360; neighbours 2 O at 1.81–1.88 Å, 4 F at 1.94–2.22 Å
Mn ×1 at 0.0521 0.9147 0.5049; neighbours 2 O at 1.82–1.87 Å, 3 F at 1.94–2.03 Å
Mn ×1 at 0.0564 0.9563 0.0085; neighbours 3 O at 1.85–1.90 Å, 2 F at 2.01–2.13 Å
O ×1 at 0.3937 0.4037 0.3919; neighbours 3 Mn at 1.99–2.09 Å, 1 Ca at 2.25 Å
O ×1 at 0.8011 0.7755 0.0208; neighbours 3 Mn at 1.81–2.07 Å
O ×1 at 0.9255 0.8988 0.2874; neighbours 3 Mn at 1.87–2.25 Å, 1 Ca at 2.35 Å
O ×1 at 0.1702 0.2256 0.9858; neighbours 3 Mn at 1.85–2.04 Å
O ×1 at 0.7574 0.9537 0.6345; neighbours 2 Mn at 1.82–1.88 Å, 1 Ca at 2.41 Å
F ×1 at 0.3736 0.9094 0.3595; neighbours 2 Mn at 1.94–2.35 Å, 1 Ca at 2.26 Å
F ×1 at 0.0189 0.6079 0.6780; neighbours 3 Mn at 2.03–2.22 Å
F ×1 at 0.1712 0.0197 0.7061; neighbours 3 Mn at 1.98–2.30 Å
F ×1 at 0.5403 0.5879 0.6524; neighbours 3 Mn at 1.94–2.17 Å
F ×1 at 0.9021 0.4042 0.3406; neighbours 2 Mn at 2.08–2.17 Å, 1 Ca at 2.22 Å
F ×1 at 0.3166 0.7271 0.9984; neighbours 3 Mn at 2.07–2.20 Å
F ×1 at 0.6196 0.4030 0.0130; neighbours 2 Mn at 1.97–2.27 Å, 1 Ca at 2.40 Å
Volume 252.5 Å³ per formula unit, formation energy -4695 kJ/mol